Relaxed crystal structure (computed, ±0.05 eV per atom)

YCuZnAs2
Space group P3m1 (No. 156), 5 atoms in the conventional cell
Cell: a = 4.085 Å, c = 6.683 Å
Y ×1 at 0.0000 0.0000 0.9837; neighbours 6 As at 2.83–2.95 Å, 3 Cu at 3.29 Å, 3 Zn at 3.54 Å, 6 Y at 4.09 Å
Zn ×1 at 0.6667 0.3333 0.3786; neighbours 4 As at 2.48–2.51 Å, 3 Cu at 2.93 Å, 3 Y at 3.54 Å
Cu ×1 at 0.3333 0.6667 0.6397; neighbours 4 As at 2.47–2.61 Å, 3 Zn at 2.93 Å, 3 Y at 3.29 Å
As ×1 at 0.3333 0.6667 0.2488; neighbours 3 Zn at 2.51 Å, 1 Cu at 2.61 Å, 3 Y at 2.95 Å
As ×1 at 0.6667 0.3333 0.7492; neighbours 3 Cu at 2.47 Å, 1 Zn at 2.48 Å, 3 Y at 2.83 Å
Volume 96.6 Å³ per formula unit, formation energy -4.19 eV per formula unit